# Crystal structures of Li2Fe2Mo3O12 (calculated, ±3 kcal/mol)

a) Pbcn, 283.0 Å³ per formula unit, energy above the lowest 10.7 kcal/mol
   Li: 4 O at 1.93–1.98 Å
   Fe: 6 O at 2.06–2.16 Å
   Mo: 4 O at 1.74–1.79 Å
   O: 1 Mo at 1.74–1.79 Å, 0 to 1 Li at 1.93–1.98 Å, 1 Fe at 2.06–2.16 Å
b) Pc, 236.7 Å³ per formula unit, energy above the lowest 0.0 kcal/mol
   Li: 6 O at 2.05–2.28 Å
   Fe: 6 O at 2.01–2.19 Å
   Mo: 4 O at 1.73–1.81 Å
   O: 1 Mo at 1.73–1.81 Å, 0 to 2 Fe at 2.01–2.19 Å, 0 to 2 Li at 2.05–2.28 Å

* * *

# Crystal structures of Mg6MoFe (±5 kJ/mol)

1) Amm2, 150.6 Å³ per formula unit, relative energy 35.3 kJ/mol
   Mg: 8 Mg at 2.93–3.04 Å, 2 Fe at 3.00–3.08 Å, 2 Mo at 3.03–3.05 Å
   Mg: 8 Mg at 2.87–3.21 Å, 2 Mo at 2.95 Å, 2 Fe at 2.97 Å
   Mg: 10 Mg at 2.88–3.21 Å, 2 Fe at 2.88 Å
   Mg: 2 Mo at 2.87 Å, 10 Mg at 2.88–3.20 Å
   Fe: 10 Mg at 2.88–3.08 Å, 2 Mo at 2.94 Å
   Mo: 10 Mg at 2.87–3.05 Å, 2 Fe at 2.94 Å
2) Amm2, 150.5 Å³ per formula unit, relative energy 0.0 kJ/mol
   Mg: 2 Fe at 2.81–3.33 Å, 8 Mg at 2.81–3.09 Å, 2 Mo at 2.98 Å
   Mg: 10 Mg at 2.91–3.08 Å, 2 Fe at 2.96 Å
   Mg: 8 Mg at 2.86–3.11 Å, 2 Mo at 2.89–3.24 Å, 2 Fe at 3.03 Å
   Mg: 10 Mg at 2.91–3.11 Å, 2 Mo at 2.96 Å
   Fe: 2 Mo at 2.69 Å, 10 Mg at 2.81–3.33 Å
   Mo: 2 Fe at 2.69 Å, 10 Mg at 2.89–3.24 Å